Relaxed crystal structures (calculated, ±5 kJ/mol per atom)

### Ce3Pd20Si6
Space group P-1 (No. 2), 29 atoms in the conventional cell
Cell: a = 5.528 Å, b = 8.024 Å, c = 10.900 Å, α = 99.08 °, β = 95.47 °, γ = 99.73 °
Ce ×2 at 0.6920 0.6775 0.2587; neighbours 15 Pd at 2.86–4.13 Å, 4 Si at 3.31–3.64 Å, 1 Ce at 4.39 Å
Ce ×1 at 0.0000 0.0000 0.0000; neighbours 14 Pd at 2.95–3.46 Å, 4 Si at 3.24–3.74 Å, 2 Ce at 4.39 Å
Si ×2 at 0.1549 0.4047 0.2387; neighbours 8 Pd at 2.29–2.66 Å, 3 Ce at 3.34–3.74 Å
Si ×2 at 0.7596 0.0788 0.7371; neighbours 6 Pd at 2.33–2.56 Å, 3 Ce at 3.24–3.42 Å
Si ×2 at 0.3925 0.8394 0.6002; neighbours 7 Pd at 2.32–2.43 Å
Pd ×2 at 0.6940 0.6169 0.9723; neighbours 1 Si at 2.51 Å, 8 Pd at 2.67–3.01 Å, 3 Ce at 3.08–3.44 Å
Pd ×2 at 0.6657 0.6364 0.5643; neighbours 2 Si at 2.37–2.41 Å, 9 Pd at 2.70–3.00 Å, 2 Ce at 3.41–3.82 Å
Pd ×2 at 0.0691 0.9010 0.7242; neighbours 3 Si at 2.41–2.66 Å, 8 Pd at 2.81–3.12 Å, 2 Ce at 3.06–3.39 Å
Pd ×2 at 0.7937 0.3403 0.1040; neighbours 1 Si at 2.29 Å, 9 Pd at 2.64–3.03 Å, 2 Ce at 3.12–3.22 Å
Pd ×2 at 0.7526 0.9687 0.5133; neighbours 3 Si at 2.32–2.45 Å, 7 Pd at 2.75–3.26 Å, 2 Ce at 3.28–4.13 Å
Pd ×2 at 0.2554 0.6925 0.3861; neighbours 3 Si at 2.43–2.54 Å, 7 Pd at 2.75–3.26 Å, 2 Ce at 2.91–3.26 Å
Pd ×2 at 0.1275 0.6539 0.1316; neighbours 2 Si at 2.33–2.49 Å, 6 Pd at 2.65–2.81 Å, 3 Ce at 2.91–3.46 Å
Pd ×2 at 0.4161 0.1928 0.2039; neighbours 3 Si at 2.36–2.44 Å, 8 Pd at 2.64–3.24 Å, 2 Ce at 3.06–3.86 Å
Pd ×2 at 0.1471 0.5768 0.6138; neighbours 2 Si at 2.34–2.43 Å, 9 Pd at 2.77–3.10 Å, 1 Ce at 2.86 Å
Pd ×2 at 0.4776 0.1065 0.9092; neighbours 1 Si at 2.56 Å, 7 Pd at 2.70–3.24 Å, 3 Ce at 2.91–3.26 Å
Volume 466.8 Å³ per formula unit, formation energy -1985 kJ/mol

### Rb8HfMo6O24
Space group C2/m (No. 12), 78 atoms in the conventional cell
Cell: a = 9.863 Å, b = 18.718 Å, c = 7.897 Å, β = 107.44 °
Rb ×4 at 0.0000 0.6616 0.5000; neighbours 10 O at 2.87–3.34 Å
Rb ×8 at 0.1901 0.6738 0.1051; neighbours 10 O at 2.77–3.63 Å
Rb ×4 at 0.7067 0.5000 0.6554; neighbours 8 O at 2.73–3.17 Å
Hf ×2 at 0.5000 0.5000 0.0000; neighbours 6 O at 2.07–2.09 Å
Mo ×4 at 0.3914 0.0000 0.2097; neighbours 4 O at 1.74–1.85 Å
Mo ×8 at 0.1003 0.8427 0.2948; neighbours 4 O at 1.73–1.84 Å
O ×8 at 0.4907 0.7322 0.2315; neighbours 1 Mo at 1.75 Å, 4 Rb at 2.89–3.24 Å
O ×8 at 0.2418 0.8287 0.2108; neighbours 1 Mo at 1.73 Å, 3 Rb at 2.77–3.02 Å
O ×8 at 0.1686 0.8515 0.5260; neighbours 1 Mo at 1.75 Å, 3 Rb at 2.87–3.34 Å
O ×8 at 0.0062 0.9242 0.1939; neighbours 1 Mo at 1.84 Å, 1 Hf at 2.07 Å, 2 Rb at 3.06–3.50 Å
O ×8 at 0.4929 0.9248 0.1955; neighbours 1 Mo at 1.75 Å, 4 Rb at 2.88–3.17 Å
O ×4 at 0.8519 0.5000 0.4097; neighbours 1 Mo at 1.74 Å, 3 Rb at 2.73–3.34 Å
O ×4 at 0.7188 0.5000 0.0338; neighbours 1 Mo at 1.85 Å, 1 Hf at 2.09 Å, 3 Rb at 2.96–3.63 Å
Volume 695.4 Å³ per formula unit, formation energy -8748 kJ/mol

### Be2MnRh
Space group Fm-3m (No. 225), 16 atoms in the conventional cell
Cell: a = 5.513 Å
Mn ×4 at 0.0000 0.0000 0.0000; neighbours 8 Be at 2.39 Å, 6 Rh at 2.76 Å
Be ×8 at 0.2500 0.7500 0.7500; neighbours 4 Rh at 2.39 Å, 4 Mn at 2.39 Å
Rh ×4 at 0.0000 0.0000 0.5000; neighbours 8 Be at 2.39 Å, 6 Mn at 2.76 Å
Volume 41.9 Å³ per formula unit, formation energy -166 kJ/mol
Same arrangement of atoms: Mg2NdLu, LaEuCd2, LuAgHg2, MgErAu2

### CaP3NO9
Space group Ama2 (No. 40), 56 atoms in the conventional cell
Cell: a = 10.574 Å, b = 7.205 Å, c = 12.502 Å
Ca ×4 at 0.0000 0.5000 0.4877; neighbours 6 O at 2.25–2.48 Å
P ×4 at 0.7500 0.7026 0.1338; neighbours 4 O at 1.51–1.54 Å
P ×4 at 0.7500 0.3087 0.0712; neighbours 4 O at 1.47–1.64 Å
P ×4 at 0.7500 0.4143 0.3017; neighbours 4 O at 1.47–1.65 Å
N ×4 at 0.0000 0.0000 0.3340
O ×8 at 0.8708 0.3930 0.3583; neighbours 1 P at 1.47 Å, 1 Ca at 2.25 Å
O ×8 at 0.8588 0.8336 0.1140; neighbours 1 P at 1.51 Å, 1 Ca at 2.48 Å
O ×8 at 0.8712 0.2414 0.0286; neighbours 1 P at 1.47 Å, 1 Ca at 2.27 Å
O ×4 at 0.7500 0.6236 0.2483; neighbours 2 P at 1.54–1.65 Å
O ×4 at 0.7500 0.5348 0.0570; neighbours 2 P at 1.54–1.64 Å
O ×4 at 0.7500 0.2888 0.1978; neighbours 2 P at 1.58 Å
Volume 238.1 Å³ per formula unit, formation energy -2592 kJ/mol

### KNa7Al8Si8O32
Space group P1 (No. 1), 56 atoms in the conventional cell
Cell: a = 8.347 Å, b = 9.845 Å, c = 9.968 Å, α = 119.13 °, β = 90.07 °, γ = 90.02 °
K ×1 at 0.7415 0.9870 0.9988; neighbours 10 O at 2.80–3.33 Å
Na ×1 at 0.2457 0.9999 0.9360; neighbours 4 O at 2.35–2.85 Å
Na ×1 at 0.7459 0.0105 0.4397; neighbours 7 O at 2.40–2.97 Å
Na ×1 at 0.7482 0.4380 0.9986; neighbours 7 O at 2.36–3.04 Å
Na ×1 at 0.7486 0.5627 0.5460; neighbours 8 O at 2.41–3.00 Å
Na ×1 at 0.2444 0.9954 0.5586; neighbours 7 O at 2.37–2.98 Å
Na ×1 at 0.2456 0.5642 0.0024; neighbours 7 O at 2.38–3.03 Å
Na ×1 at 0.2505 0.4347 0.4512; neighbours 8 O at 2.40–3.02 Å
Al ×1 at 0.9334 0.9091 0.6638; neighbours 4 O at 1.73 Å
Al ×1 at 0.9394 0.7581 0.1038; neighbours 4 O at 1.73 Å
Al ×1 at 0.9303 0.3241 0.2379; neighbours 4 O at 1.73 Å
Al ×1 at 0.4336 0.0936 0.3365; neighbours 4 O at 1.74 Å
Al ×1 at 0.4408 0.2467 0.9033; neighbours 4 O at 1.73–1.75 Å
Al ×1 at 0.4309 0.6791 0.7666; neighbours 4 O at 1.73–1.75 Å
Al ×1 at 0.4376 0.6552 0.3410; neighbours 4 O at 1.73–1.75 Å
Al ×1 at 0.9401 0.3494 0.6633; neighbours 4 O at 1.74 Å
Si ×1 at 0.0534 0.6552 0.3409; neighbours 4 O at 1.61 Å
Si ×1 at 0.5539 0.3491 0.6626; neighbours 4 O at 1.62 Å
Si ×1 at 0.5594 0.9088 0.6631; neighbours 4 O at 1.61 Å
Si ×1 at 0.5568 0.7574 0.1042; neighbours 4 O at 1.61 Å
Si ×1 at 0.5658 0.3239 0.2371; neighbours 4 O at 1.62 Å
Si ×1 at 0.0603 0.0951 0.3401; neighbours 4 O at 1.62 Å
Si ×1 at 0.0571 0.2451 0.9024; neighbours 4 O at 1.61–1.63 Å
Si ×1 at 0.0649 0.6802 0.7673; neighbours 4 O at 1.61 Å
O ×1 at 0.0063 0.8269 0.4778; neighbours 1 Si at 1.62 Å, 1 Al at 1.73 Å, 2 Na at 2.46–2.97 Å
O ×1 at 0.0267 0.6484 0.1771; neighbours 1 Si at 1.62 Å, 1 Al at 1.73 Å, 2 Na at 2.38–3.04 Å
O ×1 at 0.9447 0.5249 0.3521; neighbours 1 Si at 1.62 Å, 1 Al at 1.74 Å, 2 Na at 2.42–3.02 Å
O ×1 at 0.5101 0.1785 0.5232; neighbours 1 Si at 1.62 Å, 1 Al at 1.75 Å, 2 Na at 2.44–2.98 Å
O ×1 at 0.5217 0.3538 0.8251; neighbours 1 Si at 1.62 Å, 1 Al at 1.73 Å, 2 Na at 2.42–3.03 Å
O ×1 at 0.4452 0.4792 0.6503; neighbours 1 Si at 1.62 Å, 1 Al at 1.74 Å, 2 Na at 2.43–3.00 Å
O ×1 at 0.7384 0.9763 0.6697; neighbours 1 Si at 1.62 Å, 1 Al at 1.75 Å, 1 Na at 2.48 Å, 1 K at 3.23 Å
O ×1 at 0.7402 0.7006 0.0548; neighbours 1 Si at 1.62 Å, 1 Al at 1.75 Å, 1 Na at 2.36 Å, 1 K at 3.13 Å
O ×1 at 0.7399 0.2735 0.2691; neighbours 1 Si at 1.62 Å, 1 Al at 1.74 Å, 1 K at 2.80 Å, 1 Na at 2.84 Å
O ×1 at 0.2391 0.0308 0.3400; neighbours 1 Si at 1.62 Å, 1 Al at 1.74 Å, 1 Na at 2.37 Å
O ×1 at 0.2410 0.2980 0.9554; neighbours 1 Si at 1.62 Å, 1 Al at 1.75 Å, 2 Na at 2.43–2.85 Å
O ×1 at 0.2399 0.7380 0.7442; neighbours 1 Si at 1.62 Å, 1 Al at 1.75 Å, 2 Na at 2.35–2.99 Å
O ×1 at 0.4393 0.0454 0.7801; neighbours 1 Si at 1.63 Å, 1 Al at 1.75 Å, 2 Na at 2.43–2.59 Å
O ×1 at 0.4520 0.7372 0.9595; neighbours 1 Si at 1.61 Å, 1 Al at 1.73 Å, 1 Na at 2.60 Å, 1 K at 3.33 Å
O ×1 at 0.4290 0.2242 0.2655; neighbours 1 Si at 1.62 Å, 1 Al at 1.74 Å, 1 Na at 2.49 Å
O ×1 at 0.9400 0.9572 0.2279; neighbours 1 Si at 1.62 Å, 1 Al at 1.74 Å, 1 Na at 2.51 Å, 1 K at 2.95 Å
O ×1 at 0.9461 0.2658 0.0434; neighbours 1 Si at 1.61 Å, 1 Al at 1.74 Å, 1 Na at 2.56 Å, 1 K at 3.07 Å
O ×1 at 0.9290 0.7775 0.7336; neighbours 1 Si at 1.62 Å, 1 Al at 1.74 Å, 1 Na at 2.53 Å, 1 K at 2.90 Å
O ×1 at 0.4883 0.8386 0.4915; neighbours 1 Si at 1.61 Å, 1 Al at 1.75 Å, 2 Na at 2.44–2.93 Å
O ×1 at 0.4724 0.6520 0.1676; neighbours 1 Si at 1.62 Å, 1 Al at 1.74 Å, 2 Na at 2.38–3.02 Å
O ×1 at 0.5424 0.5082 0.3524; neighbours 1 Si at 1.62 Å, 1 Al at 1.74 Å, 2 Na at 2.44–2.85 Å
O ×1 at 0.9884 0.1667 0.5127; neighbours 1 Si at 1.62 Å, 1 Al at 1.74 Å, 2 Na at 2.43–2.89 Å
O ×1 at 0.9800 0.3496 0.8350; neighbours 1 Si at 1.61 Å, 1 Al at 1.74 Å, 2 Na at 2.40–2.95 Å
O ×1 at 0.0465 0.4958 0.6510; neighbours 1 Si at 1.62 Å, 1 Al at 1.75 Å, 2 Na at 2.46–2.89 Å
O ×1 at 0.0644 0.0607 0.7777; neighbours 1 Si at 1.63 Å, 1 Al at 1.75 Å, 2 Na at 2.46 Å
O ×1 at 0.0533 0.7177 0.9434; neighbours 1 Si at 1.61 Å, 1 Al at 1.73 Å, 1 Na at 2.46 Å
O ×1 at 0.0710 0.2273 0.2885; neighbours 1 Si at 1.62 Å, 1 Al at 1.73 Å, 1 Na at 2.41 Å
O ×1 at 0.5629 0.9398 0.2302; neighbours 1 Si at 1.61 Å, 1 Al at 1.74 Å, 1 Na at 2.40 Å, 1 K at 2.97 Å
O ×1 at 0.5611 0.2852 0.0595; neighbours 1 Si at 1.62 Å, 1 Al at 1.73 Å, 1 Na at 2.44 Å, 1 K at 3.09 Å
O ×1 at 0.5707 0.7767 0.7150; neighbours 1 Si at 1.62 Å, 1 Al at 1.74 Å, 1 Na at 2.46 Å, 1 K at 2.93 Å
O ×1 at 0.2380 0.6174 0.3571; neighbours 1 Si at 1.61 Å, 1 Al at 1.73 Å, 1 Na at 2.40 Å
O ×1 at 0.7395 0.3911 0.6548; neighbours 1 Si at 1.62 Å, 1 Al at 1.74 Å, 1 Na at 2.41 Å
Volume 715.5 Å³ per formula unit, formation energy -16941 kJ/mol

### Li4Co3OF11
Space group P1 (No. 1), 19 atoms in the conventional cell
Cell: a = 5.239 Å, b = 5.908 Å, c = 6.936 Å, α = 95.60 °, β = 101.18 °, γ = 97.89 °
Li ×1 at 0.7964 0.4670 0.8362; neighbours 4 F at 1.82–1.98 Å
Li ×1 at 0.1882 0.3325 0.6755; neighbours 4 F at 1.82–1.95 Å
Li ×1 at 0.8258 0.6693 0.3277; neighbours 4 F at 1.84–1.92 Å
Li ×1 at 0.2193 0.5472 0.1687; neighbours 4 F at 1.85–1.98 Å
Co ×1 at 0.5949 0.1620 0.3581; neighbours 6 F at 1.86–1.98 Å
Co ×1 at 0.9684 0.9994 0.9855; neighbours 1 O at 1.75 Å, 5 F at 1.96–2.04 Å
Co ×1 at 0.4108 0.8411 0.6514; neighbours 1 O at 1.76 Å, 5 F at 1.91–2.06 Å
O ×1 at 0.6548 0.0042 0.8441; neighbours 2 Co at 1.75 Å
F ×1 at 0.1008 0.3141 0.9343; neighbours 3 Li at 1.95–1.98 Å, 1 Co at 1.98 Å
F ×1 at 0.3312 0.1253 0.5273; neighbours 1 Li at 1.85 Å, 2 Co at 1.98–2.02 Å
F ×1 at 0.8844 0.1508 0.2266; neighbours 2 Co at 1.92–1.97 Å
F ×1 at 0.4781 0.5535 0.7458; neighbours 2 Li at 1.82 Å, 1 Co at 1.93 Å
F ×1 at 0.8311 0.3337 0.5761; neighbours 1 Co at 1.86 Å, 2 Li at 1.87–1.95 Å
F ×1 at 0.1744 0.6579 0.4290; neighbours 2 Li at 1.84–1.93 Å, 1 Co at 1.91 Å
F ×1 at 0.5316 0.4396 0.2574; neighbours 2 Li at 1.85 Å, 1 Co at 1.89 Å
F ×1 at 0.1072 0.8406 0.7767; neighbours 2 Co at 1.96 Å
F ×1 at 0.6623 0.8742 0.4585; neighbours 1 Li at 1.84 Å, 2 Co at 1.95–2.06 Å
F ×1 at 0.9055 0.6904 0.0713; neighbours 3 Li at 1.92–1.98 Å, 1 Co at 1.98 Å
F ×1 at 0.3346 0.9971 0.1498; neighbours 2 Co at 1.87–2.04 Å
Volume 206.9 Å³ per formula unit, formation energy -4483 kJ/mol

### HoNi5Si3
Space group Pnma (No. 62), 36 atoms in the conventional cell
Cell: a = 18.574 Å, b = 3.766 Å, c = 6.603 Å
Ho ×4 at 0.1437 0.2500 0.6232; neighbours 8 Si at 2.89–3.74 Å, 12 Ni at 2.95–3.46 Å, 2 Ho at 3.77 Å
Si ×4 at 0.4143 0.2500 0.4153; neighbours 7 Ni at 2.24–2.46 Å, 2 Ho at 2.90 Å
Si ×4 at 0.2381 0.2500 0.1231; neighbours 7 Ni at 2.29–2.38 Å, 4 Ho at 2.89–3.74 Å
Si ×4 at 0.4249 0.2500 0.8463; neighbours 7 Ni at 2.25–2.44 Å, 2 Ho at 2.92 Å
Ni ×4 at 0.3002 0.2500 0.8157; neighbours 4 Si at 2.32–2.38 Å, 5 Ni at 2.53–2.71 Å, 3 Ho at 2.96–3.17 Å
Ni ×4 at 0.4955 0.2500 0.1335; neighbours 4 Si at 2.31–2.40 Å, 5 Ni at 2.51–2.67 Å, 3 Ho at 3.20–3.23 Å
Ni ×4 at 0.0144 0.2500 0.8837; neighbours 4 Si at 2.25–2.31 Å, 7 Ni at 2.49–3.06 Å, 1 Ho at 2.95 Å
Ni ×4 at 0.1151 0.2500 0.1411; neighbours 5 Si at 2.29–2.46 Å, 8 Ni at 2.53–3.06 Å, 2 Ho at 3.23–3.46 Å
Ni ×4 at 0.2937 0.2500 0.4323; neighbours 4 Si at 2.24–2.34 Å, 5 Ni at 2.53–2.88 Å, 3 Ho at 3.01–3.06 Å
Volume 115.5 Å³ per formula unit, formation energy -618 kJ/mol

### NaCaTiTaO6
Space group Pc (No. 7), 20 atoms in the conventional cell
Cell: a = 5.391 Å, b = 5.482 Å, c = 9.371 Å, β = 125.03 °
Na ×2 at 0.2505 0.7714 0.2499; neighbours 9 O at 2.31–2.98 Å
Ca ×2 at 0.7625 0.2974 0.2506; neighbours 10 O at 2.35–3.13 Å
Ta ×2 at 0.5111 0.7599 0.0018; neighbours 6 O at 1.91–2.06 Å
Ti ×2 at 0.0108 0.7545 0.4978; neighbours 6 O at 1.88–2.04 Å
O ×2 at 0.6792 0.2678 0.7516; neighbours 1 Ti at 1.95 Å, 1 Ta at 1.97 Å, 1 Na at 2.31 Å, 2 Ca at 2.43–3.13 Å
O ×2 at 0.2438 0.5367 0.4644; neighbours 1 Ti at 1.88 Å, 1 Ta at 2.06 Å, 1 Na at 2.40 Å, 2 Ca at 2.55–2.69 Å
O ×2 at 0.8184 0.5367 0.0351; neighbours 1 Ta at 1.94 Å, 1 Ti at 2.04 Å, 1 Na at 2.40 Å, 2 Ca at 2.57–2.67 Å
O ×2 at 0.1587 0.0422 0.4597; neighbours 1 Ti at 1.89 Å, 1 Ta at 2.02 Å, 1 Ca at 2.36 Å, 2 Na at 2.67–2.73 Å
O ×2 at 0.7423 0.0483 0.0405; neighbours 1 Ta at 1.91 Å, 1 Ti at 2.02 Å, 1 Ca at 2.35 Å, 2 Na at 2.67–2.74 Å
O ×2 at 0.3227 0.7667 0.7484; neighbours 1 Ti at 1.95 Å, 1 Ta at 1.98 Å, 2 Ca at 2.39–3.05 Å, 2 Na at 2.56–2.98 Å
Volume 113.4 Å³ per formula unit, formation energy -3055 kJ/mol

### Mg14CrSi
Space group Amm2 (No. 38), 32 atoms in the conventional cell
Cell: a = 10.095 Å, b = 6.231 Å, c = 10.805 Å
Mg ×2 at 0.0000 0.5000 0.6664; neighbours 12 Mg at 3.10–3.21 Å
Mg ×2 at 0.0000 0.0000 0.6655; neighbours 12 Mg at 3.09–3.22 Å
Mg ×4 at 0.5000 0.7483 0.4105; neighbours 1 Si at 3.03 Å, 8 Mg at 3.04–3.14 Å, 2 Cr at 3.05–3.19 Å
Mg ×4 at 0.0000 0.7506 0.4183; neighbours 12 Mg at 3.09–3.23 Å
Mg ×8 at 0.2650 0.7491 0.5859; neighbours 1 Cr at 2.97 Å, 1 Si at 2.98 Å, 10 Mg at 3.04–3.23 Å
Mg ×4 at 0.2549 0.0000 0.3324; neighbours 1 Si at 3.03 Å, 11 Mg at 3.05–3.16 Å
Mg ×4 at 0.2520 0.5000 0.3315; neighbours 11 Mg at 3.06–3.16 Å, 1 Cr at 3.07 Å
Cr ×2 at 0.5000 0.0000 0.6673; neighbours 10 Mg at 2.97–3.19 Å, 2 Si at 3.12 Å
Si ×2 at 0.5000 0.5000 0.6705; neighbours 8 Mg at 2.98–3.03 Å, 2 Cr at 3.12 Å
Volume 339.8 Å³ per formula unit, formation energy 127 kJ/mol

### Rb2CuF6
Space group I4/mmm (No. 139), 18 atoms in the conventional cell
Cell: a = 5.776 Å, c = 8.802 Å
Rb ×4 at 0.0000 0.5000 0.2500; neighbours 12 F at 2.90–3.01 Å
Cu ×2 at 0.5000 0.5000 0.5000; neighbours 6 F at 1.77–1.90 Å
F ×8 at 0.7170 0.7170 0.5000; neighbours 1 Cu at 1.77 Å, 4 Rb at 3.01 Å
F ×4 at 0.0000 0.0000 0.2158; neighbours 1 Cu at 1.90 Å, 4 Rb at 2.90 Å
Volume 146.8 Å³ per formula unit, formation energy -1758 kJ/mol
Same arrangement of atoms: Cs2VCl6, Rb2CoF6, Cs2AgF6, K2CrF6